# Relaxed crystal structures (computed, machine-learned potential, ±1.2 kcal/mol per atom)

### YBC
Space group C2/m (No. 12), 12 atoms in the conventional cell
Cell: a = 12.700 Å, b = 3.577 Å, c = 3.594 Å, β = 93.86 °
Y ×4 at 0.6485 0.5000 0.2145; neighbours 5 C at 2.39–2.56 Å, 6 B at 2.74–3.15 Å, 10 Y at 3.57–4.41 Å
B ×4 at 0.5501 0.0000 0.6548; neighbours 1 C at 1.44 Å, 1 B at 1.63 Å, 6 Y at 2.74–3.15 Å
C ×4 at 0.3371 0.0000 0.2758; neighbours 1 B at 1.44 Å, 5 Y at 2.39–2.56 Å
Volume 40.7 Å³ per formula unit, formation energy -39 kcal/mol

### Li2SrSi
Space group R3m (No. 160), 12 atoms in the conventional cell
Cell: a = 4.582 Å, c = 15.654 Å
Sr ×3 at 0.0000 0.0000 0.2611; neighbours 10 Li at 2.88–3.95 Å, 4 Si at 3.21–3.32 Å, 6 Sr at 4.58 Å
Li ×3 at 0.3333 0.6667 0.1114; neighbours 3 Li at 2.71 Å, 3 Si at 2.78 Å, 4 Sr at 2.88–3.53 Å
Li ×3 at 0.6667 0.3333 0.0735; neighbours 3 Si at 2.66 Å, 3 Li at 2.71 Å, 6 Sr at 3.49–3.95 Å
Si ×3 at 0.0000 0.0000 0.0560; neighbours 6 Li at 2.66–2.78 Å, 4 Sr at 3.21–3.32 Å
Volume 94.9 Å³ per formula unit, formation energy -25 kcal/mol

### GdNbO4
Space group C2/c (No. 15), 24 atoms in the conventional cell
Cell: a = 7.046 Å, b = 11.022 Å, c = 5.078 Å, β = 130.78 °
Gd ×4 at 0.0000 0.3706 0.7500; neighbours 8 O at 2.33–2.44 Å
Nb ×4 at 0.5000 0.3971 0.7500; neighbours 6 O at 1.85–2.38 Å
O ×8 at 0.7423 0.4685 0.2057; neighbours 2 Nb at 1.93–2.38 Å, 2 Gd at 2.35–2.44 Å
O ×8 at 0.3458 0.2910 0.8408; neighbours 1 Nb at 1.85 Å, 2 Gd at 2.33–2.39 Å
Volume 74.7 Å³ per formula unit, formation energy -474 kcal/mol

### CsB10CH13
Space group P2_1/c (No. 14), 100 atoms in the conventional cell
Cell: a = 7.870 Å, b = 10.368 Å, c = 11.973 Å, β = 92.86 °
Cs ×4 at 0.3438 0.2560 0.9885; neighbours 15 H at 2.98–3.94 Å, 9 B at 3.60–4.00 Å
B ×4 at 0.6862 0.0682 0.8686; neighbours 1 H at 1.19 Å, 1 C at 1.67 Å, 4 B at 1.74–1.80 Å
B ×4 at 0.0744 0.6368 0.8588; neighbours 2 H at 1.19–1.27 Å, 4 B at 1.75–1.89 Å, 1 Cs at 4.00 Å
B ×4 at 0.2791 0.5703 0.8656; neighbours 1 H at 1.19 Å, 5 B at 1.75–1.78 Å, 2 Cs at 3.60–3.82 Å
B ×4 at 0.8669 0.9802 0.8408; neighbours 1 H at 1.18 Å, 1 C at 1.67 Å, 4 B at 1.74–1.80 Å
B ×4 at 0.7302 0.2310 0.8255; neighbours 2 H at 1.19–1.36 Å, 1 C at 1.64 Å, 3 B at 1.79–1.84 Å
B ×4 at 0.2705 0.7337 0.8283; neighbours 2 H at 1.19–1.27 Å, 4 B at 1.75–1.89 Å, 1 Cs at 3.66 Å
B ×4 at 0.1058 0.4797 0.8044; neighbours 1 H at 1.19 Å, 5 B at 1.76–1.79 Å, 1 Cs at 3.65 Å
B ×4 at 0.0114 0.0929 0.7825; neighbours 2 H at 1.19–1.37 Å, 1 C at 1.64 Å, 3 B at 1.79–1.85 Å
B ×4 at 0.6861 0.9703 0.7494; neighbours 1 H at 1.19 Å, 5 B at 1.75–1.79 Å, 2 Cs at 3.61–3.93 Å
B ×4 at 0.5922 0.1277 0.7420; neighbours 1 H at 1.19 Å, 5 B at 1.76–1.79 Å, 2 Cs at 3.73–3.86 Å
H ×4 at 0.9284 0.1547 0.9626; neighbours 1 C at 1.08 Å
H ×4 at 0.6104 0.0493 0.9504; neighbours 1 B at 1.19 Å, 2 Cs at 3.05–3.26 Å
H ×4 at 0.9963 0.6449 0.9409; neighbours 1 B at 1.19 Å, 1 Cs at 3.03 Å
H ×4 at 0.3374 0.5486 0.9577; neighbours 1 B at 1.19 Å, 2 Cs at 3.06–3.26 Å
H ×4 at 0.9223 0.8986 0.9014; neighbours 1 B at 1.18 Å, 1 Cs at 2.99 Å
H ×4 at 0.6781 0.3167 0.8802; neighbours 1 B at 1.19 Å, 1 Cs at 3.06 Å
H ×4 at 0.3322 0.8151 0.8873; neighbours 1 B at 1.19 Å, 1 Cs at 2.98 Å
H ×4 at 0.0457 0.3893 0.8494; neighbours 1 B at 1.19 Å, 1 Cs at 3.13 Å
H ×4 at 0.1591 0.0775 0.8054; neighbours 1 B at 1.19 Å, 1 Cs at 3.17 Å
H ×4 at 0.9946 0.7012 0.7826; neighbours 2 B at 1.27–1.37 Å, 1 Cs at 3.94 Å
H ×4 at 0.5583 0.6388 0.7704; neighbours 1 B at 1.19 Å, 2 Cs at 3.15–3.45 Å
H ×4 at 0.1827 0.7942 0.7535; neighbours 2 B at 1.27–1.36 Å
H ×4 at 0.6017 0.8754 0.7413; neighbours 1 B at 1.19 Å, 2 Cs at 3.07–3.52 Å
C ×4 at 0.8797 0.1354 0.8783; neighbours 1 H at 1.08 Å, 4 B at 1.64–1.67 Å
Volume 243.9 Å³ per formula unit, formation energy -126 kcal/mol

### BaMgC2O4
Space group C2/m (No. 12), 16 atoms in the conventional cell
Cell: a = 7.126 Å, b = 5.173 Å, c = 6.307 Å, β = 111.95 °
Ba ×2 at 0.5000 0.5000 0.5000; neighbours 8 O at 2.74–2.78 Å
Mg ×2 at 0.0000 0.5000 0.0000; neighbours 4 O at 2.12 Å
C ×4 at 0.7644 0.5000 0.1809; neighbours 2 O at 1.31 Å
O ×8 at 0.8178 0.2110 0.7798; neighbours 1 C at 1.31 Å, 1 Mg at 2.12 Å, 2 Ba at 2.74–2.78 Å
Volume 107.8 Å³ per formula unit, formation energy -341 kcal/mol

### NiMo6Se8
Space group P1 (No. 1), 15 atoms in the conventional cell
Cell: a = 6.655 Å, b = 6.673 Å, c = 6.770 Å, α = 88.60 °, β = 89.99 °, γ = 86.12 °
Ni ×1 at 0.1615 0.5069 0.0624; neighbours 4 Se at 2.33–2.43 Å, 1 Mo at 2.53 Å
Mo ×1 at 0.5856 0.2276 0.4550; neighbours 5 Se at 2.52–2.67 Å, 4 Mo at 2.65–2.81 Å
Mo ×1 at 0.4107 0.7647 0.5566; neighbours 5 Se at 2.53–2.65 Å, 4 Mo at 2.67–2.73 Å
Mo ×1 at 0.7667 0.5465 0.5773; neighbours 5 Se at 2.53–2.63 Å, 4 Mo at 2.66–2.83 Å
Mo ×1 at 0.2266 0.4499 0.4280; neighbours 5 Se at 2.52–2.72 Å, 1 Ni at 2.53 Å, 4 Mo at 2.67–2.79 Å
Mo ×1 at 0.4542 0.4158 0.7751; neighbours 5 Se at 2.52–2.65 Å, 4 Mo at 2.65–2.79 Å
Mo ×1 at 0.5411 0.5815 0.2222; neighbours 5 Se at 2.54–2.65 Å, 4 Mo at 2.70–2.83 Å
Se ×1 at 0.6175 0.7428 0.8701; neighbours 4 Mo at 2.53–2.65 Å
Se ×1 at 0.4014 0.2429 0.1249; neighbours 1 Ni at 2.33 Å, 4 Mo at 2.55–2.72 Å
Se ×1 at 0.8836 0.3788 0.2480; neighbours 1 Ni at 2.43 Å, 4 Mo at 2.57–2.67 Å
Se ×1 at 0.1077 0.6343 0.7413; neighbours 1 Ni at 2.33 Å, 4 Mo at 2.56–2.65 Å
Se ×1 at 0.7884 0.2141 0.7707; neighbours 3 Mo at 2.52–2.54 Å
Se ×1 at 0.2169 0.8038 0.2289; neighbours 1 Ni at 2.35 Å, 3 Mo at 2.54–2.69 Å
Se ×1 at 0.2618 0.1316 0.6362; neighbours 4 Mo at 2.52–2.65 Å
Se ×1 at 0.7345 0.8659 0.3666; neighbours 4 Mo at 2.53–2.63 Å
Volume 299.8 Å³ per formula unit, formation energy -188 kcal/mol

### ZrNiAl
Space group Imma (No. 74), 12 atoms in the conventional cell
Cell: a = 4.462 Å, b = 7.867 Å, c = 5.867 Å
Zr ×4 at 0.0000 0.5000 0.0000; neighbours 4 Ni at 2.70 Å, 6 Al at 2.97–3.06 Å, 6 Zr at 3.69–3.93 Å
Al ×4 at 0.5000 0.2500 0.8803; neighbours 2 Ni at 2.44 Å, 2 Al at 2.70 Å, 6 Zr at 2.97–3.06 Å
Ni ×4 at 0.7500 0.2500 0.2500; neighbours 2 Ni at 2.23 Å, 2 Al at 2.44 Å, 4 Zr at 2.70 Å
Volume 51.5 Å³ per formula unit, formation energy -16 kcal/mol

### NaEuTi8P12O48
Space group P-1 (No. 2), 70 atoms in the conventional cell
Cell: a = 8.304 Å, b = 8.780 Å, c = 12.080 Å, α = 85.62 °, β = 89.98 °, γ = 89.97 °
Na ×1 at 0.0000 0.0000 0.0000; neighbours 6 O at 2.46 Å
Eu ×1 at 0.5000 0.5000 0.5000; neighbours 12 O at 2.40–3.27 Å
Ti ×2 at 0.0005 0.2877 0.6434; neighbours 6 O at 1.88–1.99 Å
Ti ×2 at 0.4995 0.7842 0.1425; neighbours 6 O at 1.89–2.01 Å
Ti ×2 at 0.5027 0.8018 0.6508; neighbours 6 O at 1.82–2.06 Å
Ti ×2 at 0.9978 0.2903 0.1445; neighbours 6 O at 1.87–1.97 Å
P ×2 at 0.7875 0.0033 0.7541; neighbours 4 O at 1.51–1.55 Å
P ×2 at 0.2825 0.5004 0.2550; neighbours 4 O at 1.52–1.55 Å
P ×2 at 0.3609 0.1523 0.6095; neighbours 4 O at 1.52–1.54 Å
P ×2 at 0.8614 0.6439 0.1076; neighbours 4 O at 1.52 Å
P ×2 at 0.8527 0.3616 0.3940; neighbours 4 O at 1.52–1.55 Å
P ×2 at 0.3542 0.8665 0.8928; neighbours 4 O at 1.51–1.55 Å
O ×2 at 0.0366 0.6998 0.5126; neighbours 1 P at 1.52 Å, 1 Ti at 1.90 Å
O ×2 at 0.5360 0.1914 0.0121; neighbours 1 P at 1.52 Å, 1 Ti at 1.89 Å
O ×2 at 0.1435 0.8771 0.3308; neighbours 1 P at 1.52 Å, 1 Ti at 1.88 Å
O ×2 at 0.6479 0.3805 0.8299; neighbours 1 P at 1.52 Å, 1 Ti at 1.91 Å
O ×2 at 0.8177 0.8424 0.3654; neighbours 1 P at 1.52 Å, 1 Ti at 1.90 Å
O ×2 at 0.3185 0.3435 0.8678; neighbours 1 P at 1.53 Å, 1 Ti at 1.89 Å
O ×2 at 0.0787 0.0823 0.1827; neighbours 1 P at 1.51 Å, 1 Ti at 1.97 Å, 1 Na at 2.46 Å
O ×2 at 0.5769 0.5795 0.6785; neighbours 1 P at 1.55 Å, 1 Ti at 2.05 Å, 1 Eu at 2.40 Å
O ×2 at 0.6038 0.7553 0.5019; neighbours 1 P at 1.54 Å, 1 Ti at 2.05 Å, 1 Eu at 2.40 Å
O ×2 at 0.0991 0.2642 0.0011; neighbours 1 P at 1.52 Å, 1 Ti at 1.95 Å, 1 Na at 2.46 Å
O ×2 at 0.3240 0.6829 0.5759; neighbours 1 P at 1.55 Å, 1 Ti at 2.06 Å, 1 Eu at 2.40 Å
O ×2 at 0.8183 0.1809 0.0824; neighbours 1 P at 1.51 Å, 1 Ti at 1.95 Å, 1 Na at 2.46 Å
O ×2 at 0.6928 0.8892 0.6872; neighbours 1 P at 1.55 Å, 1 Ti at 1.82 Å
O ×2 at 0.1883 0.3842 0.1945; neighbours 1 P at 1.52 Å, 1 Ti at 1.90 Å
O ×2 at 0.4059 0.9845 0.5995; neighbours 1 P at 1.53 Å, 1 Ti at 1.86 Å
O ×2 at 0.9002 0.4753 0.0971; neighbours 1 P at 1.53 Å, 1 Ti at 1.87 Å
O ×2 at 0.9012 0.2914 0.2880; neighbours 1 P at 1.52 Å, 1 Ti at 1.91 Å
O ×2 at 0.4132 0.7895 0.7890; neighbours 1 P at 1.55 Å, 1 Ti at 1.82 Å
O ×2 at 0.3583 0.0386 0.8691; neighbours 1 P at 1.52 Å, 1 Ti at 1.95 Å
O ×2 at 0.8496 0.5359 0.3817; neighbours 1 P at 1.53 Å, 1 Ti at 1.99 Å, 1 Eu at 3.24 Å
O ×2 at 0.6765 0.0727 0.8361; neighbours 1 P at 1.51 Å, 1 Ti at 1.96 Å
O ×2 at 0.1820 0.5698 0.3445; neighbours 1 P at 1.53 Å, 1 Ti at 1.98 Å, 1 Eu at 3.27 Å
O ×2 at 0.4656 0.2278 0.6927; neighbours 1 P at 1.52 Å, 1 Ti at 2.01 Å, 1 Eu at 3.22 Å
O ×2 at 0.9641 0.7051 0.1989; neighbours 1 P at 1.52 Å, 1 Ti at 1.93 Å
Volume 878.1 Å³ per formula unit, formation energy -4612 kcal/mol